Relaxed crystal structures (computed, machine-learned potential, ±0.05 eV per atom)

### CoH15N6Br2O2
Space group Cc (No. 9), 104 atoms in the conventional cell
Cell: a = 10.479 Å, b = 8.717 Å, c = 10.960 Å, β = 95.11 °
Co ×4 at 0.0003 0.7054 0.2500
H ×4 at 0.2766 0.2975 0.2869
H ×4 at 0.7120 0.2987 0.1871
H ×4 at 0.7669 0.6744 0.1721
H ×4 at 0.2371 0.7242 0.3258
H ×4 at 0.9136 0.6231 0.0383
H ×4 at 0.0880 0.6247 0.4612
H ×4 at 0.7932 0.6143 0.3138
H ×4 at 0.2135 0.6125 0.2053
H ×4 at 0.0662 0.6647 0.0367
H ×4 at 0.9371 0.6750 0.4660
H ×4 at 0.9588 0.8017 0.0315
H ×4 at 0.0496 0.8058 0.4653
H ×4 at 0.4545 0.4775 0.1708
H ×4 at 0.5804 0.4815 0.2718
H ×4 at 0.4380 0.4685 0.3189
Br ×4 at 0.2954 0.4828 0.4847
Br ×4 at 0.7054 0.4815 0.0107
N ×4 at 0.0047 0.4851 0.2510
N ×4 at 0.8146 0.6994 0.2549
N ×4 at 0.1856 0.7126 0.2431
N ×4 at 0.9931 0.9324 0.2518
N ×4 at 0.9833 0.6985 0.0709
N ×4 at 0.0200 0.7024 0.4291
O ×4 at 0.0796 0.4167 0.1891
O ×4 at 0.9325 0.4135 0.3133
Volume 249.3 Å³ per formula unit, formation energy -12.23 eV per formula unit

### CoH12Br2O14
Space group P-3m1 (No. 164), 29 atoms in the conventional cell
Cell: a = 7.793 Å, c = 5.570 Å
Co ×1 at 0.0000 0.0000 0.5000
H ×12 at 0.0684 0.3368 0.2763
Br ×2 at 0.3333 0.6667 0.8262
O ×2 at 0.3333 0.6667 0.1146
O ×6 at 0.4456 0.5544 0.7258
O ×6 at 0.1263 0.2526 0.2880
Volume 293.0 Å³ per formula unit, formation energy -20.18 eV per formula unit

### CoH4Br2O2
Space group C2/m (No. 12), 18 atoms in the conventional cell
Cell: a = 7.568 Å, b = 8.749 Å, c = 3.743 Å, β = 98.19 °
Co ×2 at 0.0000 0.0000 0.5000
H ×8 at 0.9182 0.7035 0.3468
Br ×4 at 0.2573 0.5000 0.9370
O ×4 at 0.0000 0.2311 0.5000
Volume 122.7 Å³ per formula unit, formation energy -8.94 eV per formula unit

### K2CoBr4
Space group Pnma (No. 62), 28 atoms in the conventional cell
Cell: a = 9.283 Å, b = 7.428 Å, c = 13.122 Å
K ×4 at 0.9765 0.2500 0.1755
K ×4 at 0.6127 0.2500 0.9353
Co ×4 at 0.7168 0.2500 0.5727
Br ×8 at 0.8264 0.9938 0.6519
Br ×4 at 0.4602 0.2500 0.5806
Br ×4 at 0.3100 0.2500 0.0984
Volume 226.2 Å³ per formula unit, formation energy -10.06 eV per formula unit

### CoN5Br3
Space group Pna2_1 (No. 33), 36 atoms in the conventional cell
Cell: a = 14.378 Å, b = 6.789 Å, c = 6.937 Å
Co ×4 at 0.8539 0.5745 0.2524
Br ×4 at 0.1385 0.5512 0.3273
Br ×4 at 0.3819 0.6102 0.9537
Br ×4 at 0.8762 0.9213 0.5223
N ×4 at 0.0520 0.0320 0.2445
N ×4 at 0.7585 0.6945 0.2156
N ×4 at 0.8559 0.3448 0.2943
N ×4 at 0.9319 0.6988 0.4272
N ×4 at 0.4214 0.8835 0.0132
Volume 169.3 Å³ per formula unit, formation energy 16.42 eV per formula unit

### CoN5Br3
Space group P2_1 (No. 4), 36 atoms in the conventional cell
Cell: a = 6.411 Å, b = 19.118 Å, c = 7.029 Å, β = 92.45 °
Co ×2 at 0.6793 0.8409 0.6659
Co ×2 at 0.8738 0.1328 0.9027
Br ×2 at 0.4149 0.1629 0.0142
Br ×2 at 0.0915 0.8535 0.4204
Br ×2 at 0.4628 0.4735 0.1617
Br ×2 at 0.8830 0.6243 0.4464
Br ×2 at 0.3507 0.6701 0.4853
Br ×2 at 0.7906 0.2866 0.0528
N ×2 at 0.6740 0.9941 0.3249
N ×2 at 0.0148 0.0320 0.9764
N ×2 at 0.4787 0.8816 0.7838
N ×2 at 0.8449 0.1092 0.6438
N ×2 at 0.6289 0.7619 0.6261
N ×2 at 0.9342 0.2168 0.9438
N ×2 at 0.8921 0.8771 0.5773
N ×2 at 0.0764 0.9823 0.0333
N ×2 at 0.6443 0.1069 0.9941
N ×2 at 0.5055 0.9938 0.3474
Volume 215.2 Å³ per formula unit, formation energy 8.20 eV per formula unit

### CoN5Br3
Space group P1 (No. 1), 36 atoms in the conventional cell
Cell: a = 7.394 Å, b = 8.712 Å, c = 13.010 Å, α = 75.43 °, β = 84.73 °, γ = 83.89 °
Co ×1 at 0.4295 0.1345 0.1746
Co ×1 at 0.8203 0.3746 0.6359
Co ×1 at 0.4050 0.8338 0.8145
Co ×1 at 0.2235 0.5485 0.3099
Br ×1 at 0.1710 0.4513 0.9291
Br ×1 at 0.1077 0.2719 0.3151
Br ×1 at 0.2277 0.8213 0.1221
Br ×1 at 0.6483 0.9066 0.5907
Br ×1 at 0.3994 0.4906 0.6504
Br ×1 at 0.7957 0.0082 0.2714
Br ×1 at 0.5620 0.6979 0.3401
Br ×1 at 0.0246 0.7527 0.7635
Br ×1 at 0.6165 0.3376 0.3469
Br ×1 at 0.1012 0.0487 0.8451
Br ×1 at 0.5713 0.2235 0.8300
Br ×1 at 0.8094 0.2820 0.0679
N ×1 at 0.2981 0.3031 0.0406
N ×1 at 0.1240 0.2156 0.5663
N ×1 at 0.8024 0.7161 0.0516
N ×1 at 0.9989 0.7192 0.4266
N ×1 at 0.2827 0.1245 0.2791
N ×1 at 0.8832 0.5249 0.6588
N ×1 at 0.4770 0.9319 0.6919
N ×1 at 0.1855 0.6124 0.1794
N ×1 at 0.6735 0.1237 0.1510
N ×1 at 0.5915 0.3322 0.6847
N ×1 at 0.1566 0.8243 0.8601
N ×1 at 0.4480 0.5083 0.3600
N ×1 at 0.3034 0.1503 0.0532
N ×1 at 0.9578 0.2319 0.5763
N ×1 at 0.5229 0.6836 0.8754
N ×1 at 0.9581 0.8398 0.4480
N ×1 at 0.7384 0.8373 0.0226
N ×1 at 0.0312 0.5901 0.4085
N ×1 at 0.3758 0.3535 0.1071
N ×1 at 0.2777 0.1936 0.5516
Volume 201.2 Å³ per formula unit, formation energy 9.15 eV per formula unit

### Co2N9Br5O2
Space group P1 (No. 1), 36 atoms in the conventional cell
Cell: a = 8.289 Å, b = 8.300 Å, c = 10.771 Å, α = 91.06 °, β = 91.06 °, γ = 92.16 °
Co ×1 at 0.8993 0.2894 0.1623
Co ×1 at 0.6511 0.1393 0.3183
Co ×1 at 0.1400 0.6513 0.8184
Co ×1 at 0.2894 0.8994 0.6629
Br ×1 at 0.6299 0.4098 0.2165
Br ×1 at 0.4110 0.6307 0.7170
Br ×1 at 0.8257 0.8367 0.4060
Br ×1 at 0.1109 0.0068 0.1369
Br ×1 at 0.0064 0.1111 0.6395
Br ×1 at 0.8355 0.8244 0.9050
Br ×1 at 0.3668 0.6120 0.0533
Br ×1 at 0.3370 0.7747 0.3960
Br ×1 at 0.7743 0.3388 0.8955
Br ×1 at 0.6112 0.3673 0.5525
N ×1 at 0.8662 0.1663 0.2850
N ×1 at 0.1669 0.8665 0.7861
N ×1 at 0.8032 0.1926 0.0170
N ×1 at 0.7022 0.1880 0.4861
N ×1 at 0.1870 0.7019 0.9865
N ×1 at 0.1915 0.8031 0.5183
N ×1 at 0.0617 0.4462 0.4461
N ×1 at 0.4868 0.0276 0.0395
N ×1 at 0.0302 0.4849 0.5404
N ×1 at 0.4471 0.0621 0.9462
N ×1 at 0.0967 0.2233 0.1307
N ×1 at 0.6639 0.9302 0.3225
N ×1 at 0.9304 0.6639 0.8213
N ×1 at 0.2231 0.0966 0.6319
N ×1 at 0.9717 0.4996 0.1587
N ×1 at 0.4322 0.1524 0.3328
N ×1 at 0.1535 0.4327 0.8331
N ×1 at 0.4998 0.9721 0.6585
O ×1 at 0.0153 0.6054 0.2205
O ×1 at 0.3378 0.2374 0.3689
O ×1 at 0.2387 0.3387 0.8697
O ×1 at 0.6057 0.0166 0.7201
Volume 370.1 Å³ per formula unit, formation energy 14.41 eV per formula unit